Relaxed crystal structure (calculated, machine-learned potential, ±0.05 eV/atom)

### KSr4H17Si8O29
Space group P4nc (No. 104), 118 atoms in the conventional cell
Cell: a = 9.071 Å, c = 16.220 Å
K ×2 at 0.5000 0.5000 0.5002; neighbours 8 O at 2.90 Å
Sr ×8 at 0.8878 0.7403 0.5014; neighbours 7 O at 2.51–2.62 Å
Si ×8 at 0.0899 0.7763 0.3086; neighbours 4 O at 1.59–1.64 Å
Si ×8 at 0.9106 0.2237 0.6908; neighbours 4 O at 1.59–1.64 Å
H ×8 at 0.1827 0.5627 0.4055; neighbours 1 O at 0.99 Å
H ×8 at 0.8153 0.4387 0.5958; neighbours 1 O at 0.99 Å
H ×8 at 0.7567 0.5639 0.6513; neighbours 1 O at 0.97 Å
H ×8 at 0.2393 0.4366 0.3503; neighbours 1 O at 0.97 Å
H ×2 at 0.0000 0.0000 0.4365; neighbours 1 O at 0.96 Å
O ×8 at 0.7690 0.5374 0.5939; neighbours 2 H at 0.97–0.99 Å, 1 Sr at 2.61 Å, 1 K at 2.90 Å
O ×8 at 0.2281 0.4636 0.4076; neighbours 2 H at 0.97–0.99 Å, 1 Sr at 2.62 Å, 1 K at 2.91 Å
O ×8 at 0.9198 0.8113 0.2821; neighbours 2 Si at 1.63 Å
O ×8 at 0.0807 0.1889 0.7168; neighbours 2 Si at 1.63 Å
O ×8 at 0.1427 0.6417 0.2503; neighbours 2 Si at 1.62 Å
O ×8 at 0.1061 0.7354 0.4033; neighbours 1 Si at 1.59 Å, 2 Sr at 2.53 Å
O ×8 at 0.8932 0.2675 0.5966; neighbours 1 Si at 1.59 Å, 2 Sr at 2.51 Å
O ×2 at 0.0000 0.0000 0.4958; neighbours 1 H at 0.96 Å, 4 Sr at 2.57 Å
Volume 667.3 Å³ per formula unit, formation energy -2.353 eV/atom